Mixtures of solids and their lowest-energy products at 0 K (computed)

3 GeSe + 2 La = 3 Ge + La2Se3   -971 ± 30 kJ/mol
3 SnCl4 + 2 Bi = 2 BiCl3 + 3 SnCl2   -136 ± 30 kJ/mol
SrO + Ag: no products of lower energy found

* * *

Reactions of solids, 0 K

GeSe2 + 2 HgSe -> Hg2GeSe4   −19 ± 20 kJ/mol
TiO2 + Al2O3 -> Al2TiO5   30 ± 13 kJ/mol
MgS + Eu2S3 -> MgEu2S4   28 ± 15 kJ/mol
CaTe + Pr2Te3 -> CaPr2Te4   12 ± 20 kJ/mol
CaI2 + RbI -> RbCaI3   −10 ± 4 kJ/mol
Sb2O3 + 2 Rb2O -> Rb4Sb2O5   −460 ± 18 kJ/mol
3 NaCl + 5 CeCl3 -> Na3Ce5Cl18   20 ± 18 kJ/mol
2 TiO2 + 3 EuO -> Eu3Ti2O7   −289 ± 19 kJ/mol
ReO2 + Sm2O3 -> Sm2ReO5   −68 ± 13 kJ/mol
BaO + 2 Sb2O3 -> BaSb4O7   −17 ± 19 kJ/mol

* * *

Relaxed crystal structures (±0.05 eV per atom)

Zn2GeSe4
Space group I-42m (No. 121), 14 atoms in the conventional cell
Cell: a = 5.649 Å, c = 10.467 Å
Zn ×4; neighbours 4 Se at 2.45 Å
Ge ×2; neighbours 4 Se at 2.36 Å
Se ×8; neighbours 1 Ge at 2.36 Å, 2 Zn at 2.45 Å
Volume 167.0 Å³ per formula unit, formation energy −4.62 eV per formula unit
Same arrangement of atoms: Ag2CdI4, Cu2SnSe4, Zn2GeS4, Zn2GaSe4

NdFeGe2
Space group P2_1/m (No. 11), 8 atoms in the conventional cell
Cell: a = 4.400 Å, b = 4.188 Å, c = 8.239 Å, β = 104.15 °
Nd ×2; neighbours 10 Ge at 3.02–3.44 Å, 5 Fe at 3.15–3.60 Å, 6 Nd at 3.93–4.40 Å
Fe ×2; neighbours 5 Ge at 2.30–2.43 Å, 2 Fe at 3.12 Å, 5 Nd at 3.15–3.60 Å
Ge ×2; neighbours 1 Fe at 2.34 Å, 2 Ge at 2.63 Å, 6 Nd at 3.15–3.39 Å
Ge ×2; neighbours 4 Fe at 2.30–2.43 Å, 2 Ge at 2.65 Å, 4 Nd at 3.02–3.44 Å
Volume 73.6 Å³ per formula unit, formation energy −2.47 eV per formula unit

K2AgTaS4
Space group Fddd (No. 70), 64 atoms in the conventional cell
Cell: a = 5.906 Å, b = 13.056 Å, c = 22.316 Å
K ×16; neighbours 8 S at 3.30–3.70 Å
Ta ×8; neighbours 4 S at 2.28 Å
Ag ×8; neighbours 4 S at 2.55 Å
S ×32; neighbours 1 Ta at 2.28 Å, 1 Ag at 2.55 Å, 4 K at 3.30–3.70 Å
Volume 215.1 Å³ per formula unit, formation energy −9.16 eV per formula unit

* * *

Mixtures of solids and their lowest-energy products at 0 K

GeSe + Sr → Ge + SrSe   -99 ± 3 kcal/mol
ThF4 + PrF3: no products of lower energy found
Nd2Te3 + Y2Te3: no products of lower energy found
3 PdBr2 + 3 Bi → 2 BiBr3 + Pd3Bi   -71 ± 5 kcal/mol
SmN + ErN: no products of lower energy found
SiI4 + HgI2: no products of lower energy found